Oxides of Mo (computed, ±0.7 kcal/mol per atom of the compound)

| compound | O per Mo | formation energy per Mo (kcal/mol) | formation energy per O (kcal/mol) |
| --- | --- | --- | --- |
| MoO2 | 2.00 | -141 | -70 |
| MoO3 | 3.00 | -180 | -60 |
| Mo3O10 | 3.33 | -178 | -54 |

2 MoO2 + O2 -> 2 MoO3: -79 ± 4 kcal/mol, or -39 per O
6 MoO3 + O2 → 2 Mo3O10: 10 ± 12 kcal/mol, or 5 per O

Nitrides of Mo (±0.05 eV per atom of the compound)

compound	N per Mo	formation energy per Mo (eV)	formation energy per N (eV)
Mo2N	0.50	-0.44	-0.88
MoN	1.00	-0.87	-0.87

2 Mo2N + N2 -> 4 MoN: -1.72 ± 0.7 eV, or -0.86 per N

Tellurides of Mo (±0.7 kcal/mol per atom of the compound)

compound: Mo3Te4, MoTe2
Te per Mo: 1.33, 2.00
formation energy per Mo (kcal/mol): -16, -24
formation energy per Te (kcal/mol): -12, -12

Mo3Te4 + 2 Te → 3 MoTe2: -23 ± 8 kcal/mol, or -11 per Te